Relaxed crystal structures (computed, from a machine-learned potential, ±3 kJ/mol per atom)

### Li3CrSiO5
Space group P-1 (No. 2), 20 atoms in the conventional cell
Cell: a = 4.883 Å, b = 5.655 Å, c = 6.356 Å, α = 104.40 °, β = 97.79 °, γ = 106.43 °
Li ×1 at 0.5000 0.0000 0.0000; neighbours 6 O at 2.02–2.22 Å
Li ×1 at 0.5000 0.5000 0.0000; neighbours 6 O at 2.02–2.03 Å
Li ×2 at 0.6994 0.4024 0.3964; neighbours 6 O at 2.00–2.19 Å
Li ×2 at 0.1127 0.2013 0.1842; neighbours 6 O at 1.97–2.35 Å
Cr ×2 at 0.6995 0.8961 0.3971; neighbours 6 O at 1.93–2.03 Å
Si ×2 at 0.0961 0.6911 0.1920; neighbours 6 O at 1.78–1.84 Å
O ×2 at 0.8328 0.8380 0.1226; neighbours 1 Si at 1.78 Å, 1 Cr at 1.93 Å, 4 Li at 1.97–2.22 Å
O ×2 at 0.6253 0.4254 0.7053; neighbours 1 Si at 1.79 Å, 1 Cr at 1.94 Å, 4 Li at 2.02–2.19 Å
O ×2 at 0.8351 0.3714 0.0829; neighbours 2 Si at 1.79 Å, 4 Li at 2.00–2.17 Å
O ×2 at 0.6219 0.9860 0.7074; neighbours 1 Si at 1.84 Å, 2 Cr at 1.97–2.03 Å, 3 Li at 2.02–2.18 Å
O ×2 at 0.9927 0.2513 0.5346; neighbours 1 Si at 1.82 Å, 2 Cr at 1.96–2.00 Å, 3 Li at 2.00–2.35 Å
Volume 79.5 Å³ per formula unit, formation energy -2524 kJ/mol

### Cs10Ge2O9
Space group P2_1/c (No. 14), 84 atoms in the conventional cell
Cell: a = 12.878 Å, b = 10.779 Å, c = 19.816 Å, β = 128.09 °
Cs ×4 at 0.2093 0.6164 0.8312; neighbours 5 O at 3.00–3.21 Å
Cs ×4 at 0.6339 0.6186 0.0056; neighbours 5 O at 2.88–3.38 Å
Cs ×4 at 0.7058 0.6910 0.8403; neighbours 4 O at 2.69–3.45 Å
Cs ×4 at 0.0522 0.3214 0.6951; neighbours 5 O at 2.77–3.45 Å
Cs ×4 at 0.3046 0.8903 0.9930; neighbours 4 O at 2.69–3.04 Å
Cs ×4 at 0.6884 0.6253 0.6455; neighbours 5 O at 2.83–3.70 Å
Cs ×4 at 0.4043 0.8781 0.7686; neighbours 6 O at 2.79–3.98 Å, 1 Ge at 3.38 Å
Cs ×4 at 0.2912 0.5685 0.6735; neighbours 5 O at 2.83–3.17 Å
Cs ×4 at 0.0597 0.1378 0.9601; neighbours 4 O at 2.77–3.43 Å
Cs ×4 at 0.1331 0.8916 0.5139; neighbours 8 O at 2.89–3.89 Å
Ge ×4 at 0.4991 0.8675 0.6330; neighbours 4 O at 1.77–1.78 Å
Ge ×4 at 0.0896 0.9007 0.6969; neighbours 4 O at 1.76–1.79 Å, 1 Cs at 3.38 Å
O ×4 at 0.6707 0.8870 0.6900; neighbours 1 Ge at 1.77 Å, 6 Cs at 2.90–3.45 Å
O ×4 at 0.4733 0.7285 0.6697; neighbours 1 Ge at 1.78 Å, 7 Cs at 2.84–3.98 Å
O ×4 at 0.4335 0.9957 0.6517; neighbours 1 Ge at 1.77 Å, 5 Cs at 2.83–3.26 Å
O ×4 at 0.4170 0.8536 0.5213; neighbours 1 Ge at 1.78 Å, 6 Cs at 2.88–3.70 Å
O ×4 at 0.1509 0.4663 0.1777; neighbours 1 Ge at 1.79 Å, 6 Cs at 2.69–3.47 Å
O ×4 at 0.1564 0.7673 0.6827; neighbours 1 Ge at 1.78 Å, 5 Cs at 2.79–3.44 Å
O ×4 at 0.0836 0.3979 0.8704; neighbours 1 Ge at 1.76 Å, 5 Cs at 2.88–3.43 Å
O ×4 at 0.1637 0.5964 0.3080; neighbours 1 Ge at 1.78 Å, 5 Cs at 2.83–3.64 Å
O ×4 at 0.0830 0.6294 0.4777; neighbours 6 Cs at 2.69–3.14 Å
Volume 541.3 Å³ per formula unit, formation energy -3510 kJ/mol

### Ag2GeS3
Space group Cmc2_1 (No. 36), 24 atoms in the conventional cell
Cell: a = 11.730 Å, b = 7.039 Å, c = 6.370 Å
Ag ×8 at 0.6534 0.3594 0.5122; neighbours 4 S at 2.50–2.59 Å
Ge ×4 at 0.0000 0.6575 0.0392; neighbours 4 S at 2.16–2.32 Å
S ×4 at 0.0000 0.3597 0.1755; neighbours 2 Ge at 2.27–2.32 Å, 2 Ag at 2.59 Å
S ×8 at 0.8428 0.2003 0.6219; neighbours 1 Ge at 2.16 Å, 3 Ag at 2.50–2.58 Å
Volume 131.5 Å³ per formula unit, formation energy -178 kJ/mol